# Crystal structures (computed, machine-learned potential, ±5 kJ/mol per atom)

Mn12O5F19
Space group P1 (No. 1), 36 atoms in the conventional cell
Cell: a = 4.712 Å, b = 5.771 Å, c = 15.650 Å, α = 90.48 °, β = 91.38 °, γ = 90.88 °
Mn ×1 at 0.0518 0.8052 0.5805; neighbours 1 O at 2.05 Å, 4 F at 2.06–2.12 Å
Mn ×1 at 0.9796 0.1946 0.7581; neighbours 2 O at 1.86 Å, 4 F at 2.05–2.18 Å
Mn ×1 at 0.0008 0.8708 0.9161; neighbours 5 F at 2.04–2.16 Å, 1 O at 2.16 Å
Mn ×1 at 0.0009 0.8217 0.2523; neighbours 4 F at 2.07–2.19 Å, 2 O at 2.17–2.18 Å
Mn ×1 at 0.0043 0.1379 0.4172; neighbours 6 F at 2.03–2.13 Å
Mn ×1 at 0.0346 0.1686 0.0936; neighbours 1 O at 2.05 Å, 5 F at 2.09–2.21 Å
Mn ×1 at 0.5195 0.6230 0.4119; neighbours 2 O at 1.83–1.96 Å, 4 F at 2.01–2.13 Å
Mn ×1 at 0.5070 0.6560 0.0799; neighbours 6 F at 2.02–2.16 Å
Mn ×1 at 0.4891 0.6736 0.7525; neighbours 5 F at 1.99–2.19 Å, 1 O at 2.14 Å
Mn ×1 at 0.4993 0.3407 0.9042; neighbours 2 O at 1.86 Å, 4 F at 2.00–2.17 Å
Mn ×1 at 0.4951 0.3684 0.5811; neighbours 1 O at 1.81 Å, 5 F at 1.95–2.05 Å
Mn ×1 at 0.4920 0.3289 0.2505; neighbours 2 O at 1.79–2.00 Å, 4 F at 2.03–2.07 Å
O ×1 at 0.2156 0.1534 0.8535; neighbours 3 Mn at 1.86–2.16 Å
O ×1 at 0.2550 0.1120 0.2058; neighbours 3 Mn at 1.79–2.18 Å
O ×1 at 0.3106 0.5826 0.5176; neighbours 3 Mn at 1.81–2.05 Å
O ×1 at 0.7110 0.3875 0.8064; neighbours 3 Mn at 1.87–2.14 Å
O ×1 at 0.7050 0.5850 0.3115; neighbours 3 Mn at 1.83–2.17 Å
F ×1 at 0.1995 0.9312 0.6986; neighbours 3 Mn at 2.08–2.19 Å
F ×1 at 0.2389 0.8580 0.3692; neighbours 3 Mn at 2.01–2.13 Å
F ×1 at 0.2338 0.8893 0.0287; neighbours 3 Mn at 2.03–2.14 Å
F ×1 at 0.2501 0.1055 0.5324; neighbours 3 Mn at 2.02–2.13 Å
F ×1 at 0.2588 0.6359 0.8603; neighbours 3 Mn at 2.04–2.17 Å
F ×1 at 0.2361 0.4252 0.6809; neighbours 3 Mn at 2.03–2.18 Å
F ×1 at 0.2721 0.3669 0.3614; neighbours 3 Mn at 2.01–2.06 Å
F ×1 at 0.2603 0.5838 0.1894; neighbours 3 Mn at 2.07–2.13 Å
F ×1 at 0.2848 0.3782 0.0124; neighbours 3 Mn at 2.00–2.16 Å
F ×1 at 0.7265 0.6008 0.9643; neighbours 3 Mn at 2.04–2.16 Å
F ×1 at 0.7193 0.6376 0.6386; neighbours 3 Mn at 2.05–2.12 Å
F ×1 at 0.7489 0.3656 0.4797; neighbours 3 Mn at 2.01–2.13 Å
F ×1 at 0.7235 0.3829 0.1428; neighbours 3 Mn at 2.05–2.13 Å
F ×1 at 0.7557 0.9081 0.8053; neighbours 3 Mn at 1.99–2.10 Å
F ×1 at 0.7800 0.8568 0.4727; neighbours 3 Mn at 2.03–2.12 Å
F ×1 at 0.7437 0.1650 0.6463; neighbours 2 Mn at 1.95–2.05 Å
F ×1 at 0.7598 0.1218 0.9781; neighbours 3 Mn at 2.10–2.21 Å
F ×1 at 0.7874 0.8797 0.1374; neighbours 3 Mn at 2.02–2.15 Å
F ×1 at 0.7496 0.0975 0.3087; neighbours 3 Mn at 2.03–2.19 Å
Volume 425.3 Å³ per formula unit, formation energy -9242 kJ/mol

CaZn2H12Br6O6
Space group C2/m (No. 12), 108 atoms in the conventional cell
Cell: a = 13.290 Å, b = 10.507 Å, c = 13.452 Å, β = 112.97 °
Ca ×4 at 0.4478 0.0000 0.2869; neighbours 6 O at 2.34–2.36 Å
Zn ×4 at 0.0421 0.0000 0.3079; neighbours 4 Br at 2.36–2.49 Å
Zn ×4 at 0.7806 0.0000 0.1565; neighbours 4 Br at 2.37–2.48 Å
H ×8 at 0.2184 0.9258 0.1370; neighbours 1 O at 0.97 Å
H ×8 at 0.5315 0.8190 0.1665; neighbours 1 O at 0.97 Å
H ×8 at 0.4107 0.8359 0.0942; neighbours 1 O at 0.97 Å
H ×8 at 0.6769 0.9266 0.4393; neighbours 1 O at 0.96 Å
H ×8 at 0.4225 0.7521 0.3825; neighbours 1 O at 0.96 Å
H ×8 at 0.3194 0.8274 0.3704; neighbours 1 O at 0.97 Å
Br ×4 at 0.9447 0.0000 0.1117; neighbours 2 Zn at 2.44–2.48 Å
Br ×4 at 0.8789 0.0000 0.3558; neighbours 2 Zn at 2.48 Å
Br ×8 at 0.6452 0.3156 0.3820; neighbours 1 Zn at 2.36 Å
Br ×8 at 0.6802 0.8085 0.0997; neighbours 1 Zn at 2.37 Å
O ×4 at 0.2608 0.0000 0.1708; neighbours 2 H at 0.97 Å, 1 Ca at 2.36 Å
O ×8 at 0.4625 0.8459 0.1680; neighbours 2 H at 0.97 Å, 1 Ca at 2.34 Å
O ×4 at 0.6330 0.0000 0.4061; neighbours 2 H at 0.96 Å, 1 Ca at 2.36 Å
O ×8 at 0.3935 0.8373 0.3747; neighbours 2 H at 0.96 Å, 1 Ca at 2.35 Å
Volume 432.4 Å³ per formula unit, formation energy -3297 kJ/mol

SrSbSe2F
Space group P2_1/m (No. 11), 10 atoms in the conventional cell
Cell: a = 4.168 Å, b = 4.055 Å, c = 14.218 Å, β = 90.06 °
Sr ×2 at 0.7488 0.2500 0.0989; neighbours 4 F at 2.47–2.51 Å, 4 Se at 3.18 Å
Sb ×2 at 0.7337 0.2500 0.6338; neighbours 3 Se at 2.52–2.69 Å
Se ×2 at 0.2489 0.7500 0.1891; neighbours 1 Sb at 2.52 Å, 4 Sr at 3.18 Å
Se ×2 at 0.3164 0.7500 0.6121; neighbours 2 Sb at 2.69 Å
F ×2 at 0.2489 0.2500 0.0007; neighbours 4 Sr at 2.47–2.51 Å
Volume 120.2 Å³ per formula unit, formation energy -917 kJ/mol

NaCaAlSi2O7
Space group P2_12_12_1 (No. 19), 48 atoms in the conventional cell
Cell: a = 7.578 Å, b = 7.802 Å, c = 11.183 Å
Na ×4 at 0.5159 0.2865 0.9174; neighbours 6 O at 2.13–2.57 Å
Ca ×4 at 0.8202 0.5976 0.0967; neighbours 7 O at 2.18–3.00 Å
Al ×4 at 0.7398 0.9902 0.9894; neighbours 4 O at 1.74 Å
Si ×4 at 0.4050 0.1334 0.6459; neighbours 4 O at 1.57–1.65 Å
Si ×4 at 0.1098 0.8529 0.6392; neighbours 4 O at 1.56–1.72 Å
O ×4 at 0.2269 0.0130 0.0874; neighbours 2 Si at 1.65–1.72 Å, 1 Na at 2.24 Å, 1 Ca at 2.34 Å
O ×4 at 0.9012 0.9033 0.0846; neighbours 1 Si at 1.65 Å, 1 Al at 1.76 Å, 1 Ca at 2.47 Å, 1 Na at 2.57 Å
O ×4 at 0.5519 0.0751 0.0588; neighbours 1 Si at 1.62 Å, 1 Al at 1.75 Å, 1 Na at 2.30 Å, 1 Ca at 2.81 Å
O ×4 at 0.3298 0.3281 0.0778; neighbours 1 Si at 1.64 Å, 1 Al at 1.74 Å, 2 Na at 2.30–2.54 Å
O ×4 at 0.1492 0.6821 0.0903; neighbours 1 Si at 1.62 Å, 1 Al at 1.75 Å, 2 Ca at 2.58–3.00 Å
O ×4 at 0.9114 0.3826 0.2143; neighbours 1 Si at 1.57 Å, 1 Na at 2.13 Å, 1 Ca at 2.24 Å
O ×4 at 0.6056 0.6459 0.2214; neighbours 1 Si at 1.56 Å, 1 Ca at 2.18 Å
Volume 165.3 Å³ per formula unit, formation energy -3574 kJ/mol

NaErP2S6
Space group P-1 (No. 2), 20 atoms in the conventional cell
Cell: a = 6.833 Å, b = 7.048 Å, c = 9.043 Å, α = 87.56 °, β = 87.81 °, γ = 88.23 °
Na ×2 at 0.4669 0.3991 0.2721; neighbours 8 S at 2.84–3.52 Å
Er ×2 at 0.9792 0.1198 0.7477; neighbours 8 S at 2.74–3.10 Å
P ×2 at 0.3517 0.9614 0.9706; neighbours 3 S at 2.00–2.03 Å, 1 P at 2.20 Å
P ×2 at 0.9337 0.3910 0.4355; neighbours 3 S at 2.01–2.04 Å, 1 P at 2.20 Å
S ×2 at 0.1279 0.4831 0.7609; neighbours 1 P at 2.01 Å, 1 Er at 2.79 Å, 1 Na at 2.92 Å
S ×2 at 0.8346 0.8343 0.9495; neighbours 1 P at 2.03 Å, 2 Er at 2.83–3.10 Å, 1 Na at 3.43 Å
S ×2 at 0.2962 0.7035 0.4382; neighbours 1 P at 2.02 Å, 1 Er at 2.80 Å, 2 Na at 2.86–3.18 Å
S ×2 at 0.8549 0.8195 0.5614; neighbours 1 P at 2.04 Å, 2 Er at 2.93–3.00 Å, 1 Na at 3.04 Å
S ×2 at 0.3542 0.9691 0.7473; neighbours 1 P at 2.02 Å, 1 Er at 2.74 Å, 1 Na at 2.84 Å
S ×2 at 0.3005 0.7075 0.0694; neighbours 1 P at 2.00 Å, 1 Er at 2.77 Å, 2 Na at 3.01–3.52 Å
Volume 217.3 Å³ per formula unit, formation energy -1057 kJ/mol

USe2
Space group P4/n (No. 85), 30 atoms in the conventional cell, origin choice 2
Cell: a = 10.652 Å, c = 6.563 Å
U ×8 at 0.0904 0.9034 0.2489; neighbours 8 Se at 2.87–3.13 Å
U ×2 at 0.7500 0.7500 0.8562; neighbours 8 Se at 2.88–2.93 Å
Se ×8 at 0.9612 0.8384 0.6229; neighbours 4 U at 2.88–3.13 Å
Se ×8 at 0.9584 0.6632 0.1111; neighbours 4 U at 2.89–3.06 Å
Se ×2 at 0.7500 0.2500 0.0000; neighbours 4 U at 2.87 Å
Se ×2 at 0.7500 0.2500 0.5000; neighbours 4 U at 2.88 Å
Volume 74.5 Å³ per formula unit, formation energy -451 kJ/mol

Ca2PdPt
Space group Amm2 (No. 38), 8 atoms in the conventional cell
Cell: a = 4.381 Å, b = 3.909 Å, c = 10.600 Å
Ca ×2 at 0.0000 0.0000 0.7344; neighbours 3 Pt at 2.99–3.02 Å, 4 Pd at 3.01 Å, 10 Ca at 3.70–4.38 Å
Ca ×2 at 0.5000 0.5000 0.5152; neighbours 3 Pd at 3.00–3.02 Å, 4 Pt at 3.01 Å, 10 Ca at 3.70–4.38 Å
Pd ×2 at 0.5000 0.5000 0.7980; neighbours 2 Pt at 2.73 Å, 7 Ca at 3.00–3.02 Å
Pt ×2 at 0.0000 0.0000 0.4522; neighbours 2 Pd at 2.73 Å, 7 Ca at 2.99–3.02 Å
Volume 90.8 Å³ per formula unit, formation energy -255 kJ/mol

Na2Fe2P2O8F
Space group P2_1/c (No. 14), 60 atoms in the conventional cell
Cell: a = 11.319 Å, b = 4.945 Å, c = 14.305 Å, β = 93.35 °
Na ×4 at 0.6514 0.7477 0.2545; neighbours 5 O at 2.30–2.61 Å, 1 F at 2.53 Å
Na ×4 at 0.1663 0.7317 0.2453; neighbours 5 O at 2.36–2.59 Å, 1 F at 2.52 Å
Fe ×4 at 0.6597 0.6695 0.4924; neighbours 4 O at 1.86–1.98 Å, 1 F at 2.06 Å
Fe ×4 at 0.1269 0.8331 0.0167; neighbours 3 O at 1.92–2.04 Å, 1 F at 2.03 Å
P ×4 at 0.8968 0.6575 0.1204; neighbours 4 O at 1.50–1.58 Å
P ×4 at 0.4232 0.8334 0.3867; neighbours 4 O at 1.50–1.55 Å
O ×4 at 0.0276 0.7376 0.1157; neighbours 1 P at 1.54 Å, 1 Fe at 1.92 Å, 1 Na at 2.36 Å
O ×4 at 0.5600 0.8044 0.3926; neighbours 1 P at 1.55 Å, 1 Fe at 1.89 Å, 1 Na at 2.30 Å
O ×4 at 0.8475 0.7392 0.2110; neighbours 1 P at 1.50 Å, 3 Na at 2.34–2.59 Å
O ×4 at 0.3719 0.7411 0.2931; neighbours 1 P at 1.50 Å, 3 Na at 2.39–2.61 Å
O ×4 at 0.8840 0.3516 0.1026; neighbours 1 P at 1.54 Å, 1 Fe at 1.93 Å, 1 Na at 2.36 Å
O ×4 at 0.3942 0.1349 0.4030; neighbours 1 P at 1.55 Å, 1 Fe at 1.91 Å, 1 Na at 2.35 Å
O ×4 at 0.8292 0.7971 0.0335; neighbours 1 P at 1.58 Å, 2 Fe at 1.98–2.04 Å
O ×4 at 0.3759 0.6798 0.4706; neighbours 1 P at 1.54 Å, 1 Fe at 1.86 Å
F ×4 at 0.7484 0.4798 0.3890; neighbours 2 Fe at 2.03–2.06 Å, 2 Na at 2.52 Å
Volume 199.8 Å³ per formula unit, formation energy -3353 kJ/mol